Relaxed crystal structures (calculated, ±6 kJ/mol per atom)

### UPtAl
Space group P-62m (No. 189), 9 atoms in the conventional cell
Cell: a = 6.978 Å, c = 4.136 Å
U ×3 at 0.4250 0.4250 0.0000; neighbours 6 Pt at 2.93–4.01 Å, 6 Al at 3.14–3.30 Å, 6 U at 3.60–4.14 Å
Al ×3 at 0.7630 0.7630 0.5000; neighbours 4 Pt at 2.65–2.73 Å, 2 Al at 2.86 Å, 6 U at 3.14–3.30 Å
Pt ×2 at 0.6667 0.3333 0.5000; neighbours 3 Al at 2.73 Å, 6 U at 2.93 Å
Pt ×1 at 0.0000 0.0000 0.0000; neighbours 6 Al at 2.65 Å, 6 U at 2.97–4.01 Å
Volume 58.1 Å³ per formula unit, formation energy -234 kJ/mol

### Na5GaO4
Space group Pbca (No. 61), 80 atoms in the conventional cell
Cell: a = 5.902 Å, b = 17.897 Å, c = 10.230 Å
Na ×8 at 0.9246 0.6395 0.2000; neighbours 6 O at 2.31–2.89 Å
Na ×8 at 0.9104 0.0021 0.1633; neighbours 4 O at 2.33–2.51 Å
Na ×8 at 0.8928 0.2509 0.0824; neighbours 4 O at 2.35–2.41 Å
Na ×8 at 0.9182 0.9353 0.4401; neighbours 4 O at 2.21–2.57 Å
Na ×8 at 0.8910 0.3286 0.3280; neighbours 4 O at 2.27–2.44 Å
Ga ×8 at 0.8268 0.6240 0.4602; neighbours 4 O at 1.85–1.88 Å
O ×8 at 0.8610 0.1206 0.0487; neighbours 1 Ga at 1.85 Å, 6 Na at 2.22–2.89 Å
O ×8 at 0.8037 0.0457 0.3694; neighbours 1 Ga at 1.85 Å, 6 Na at 2.21–2.76 Å
O ×8 at 0.7349 0.7117 0.3747; neighbours 1 Ga at 1.88 Å, 5 Na at 2.27–2.47 Å
O ×8 at 0.7387 0.8747 0.1353; neighbours 1 Ga at 1.87 Å, 5 Na at 2.27–2.51 Å
Volume 135.1 Å³ per formula unit, formation energy -1736 kJ/mol

### Na6Ca3U2O12
Space group C2 (No. 5), 46 atoms in the conventional cell
Cell: a = 6.669 Å, b = 20.187 Å, c = 5.836 Å, β = 124.58 °
Na ×2 at 0.5000 0.6220 0.0000; neighbours 6 O at 2.30–2.69 Å
Na ×2 at 0.0000 0.8693 0.5000; neighbours 6 O at 2.37–2.81 Å
Na ×2 at 0.0000 0.9545 0.0000; neighbours 6 O at 2.31–2.70 Å
Na ×2 at 0.5000 0.7888 0.0000; neighbours 6 O at 2.28–2.64 Å
Na ×2 at 0.5000 0.5366 0.5000; neighbours 6 O at 2.47–2.50 Å
Na ×2 at 0.0000 0.7203 0.5000; neighbours 6 O at 2.48–2.55 Å
Ca ×2 at 0.5000 0.9581 0.0000; neighbours 6 O at 2.27–2.37 Å
Ca ×2 at 0.5000 0.7094 0.5000; neighbours 6 O at 2.31–2.40 Å
Ca ×2 at 0.0000 0.5437 0.5000; neighbours 6 O at 2.35–2.37 Å
U ×2 at 0.0000 0.6279 0.0000; neighbours 6 O at 2.03–2.14 Å
U ×2 at 0.5000 0.8734 0.5000; neighbours 6 O at 2.02–2.19 Å
O ×4 at 0.7616 0.6930 0.9849; neighbours 1 U at 2.03 Å, 3 Na at 2.30–2.64 Å, 1 Ca at 2.36 Å
O ×4 at 0.7900 0.5501 0.0136; neighbours 1 U at 2.14 Å, 2 Ca at 2.35 Å, 3 Na at 2.38–2.70 Å
O ×4 at 0.7008 0.7989 0.4702; neighbours 1 U at 2.09 Å, 3 Na at 2.28–2.48 Å, 1 Ca at 2.31 Å
O ×4 at 0.7195 0.9529 0.4909; neighbours 1 U at 2.19 Å, 2 Ca at 2.37 Å, 3 Na at 2.45–2.50 Å
O ×4 at 0.7808 0.6257 0.5601; neighbours 1 U at 2.11 Å, 2 Ca at 2.36–2.40 Å, 3 Na at 2.47–2.69 Å
O ×4 at 0.7000 0.8810 0.9185; neighbours 1 U at 2.02 Å, 1 Ca at 2.27 Å, 3 Na at 2.31–2.81 Å
Volume 323.5 Å³ per formula unit, formation energy -6266 kJ/mol

### NaVO2F2
Space group P2_1 (No. 4), 12 atoms in the conventional cell
Cell: a = 6.347 Å, b = 3.577 Å, c = 7.152 Å, β = 111.02 °
Na ×2 at 0.3662 0.7179 0.7921; neighbours 5 F at 2.25–2.34 Å, 1 O at 2.37 Å
V ×2 at 0.8617 0.2758 0.7864; neighbours 4 O at 1.59–2.43 Å, 2 F at 1.86–1.91 Å
O ×2 at 0.7090 0.2822 0.5551; neighbours 1 V at 1.59 Å, 1 Na at 2.37 Å
O ×2 at 0.9062 0.7331 0.8598; neighbours 3 V at 1.71–2.43 Å
F ×2 at 0.3797 0.7160 0.1168; neighbours 1 V at 1.91 Å, 3 Na at 2.29–2.34 Å
F ×2 at 0.1403 0.2159 0.7587; neighbours 1 V at 1.86 Å, 2 Na at 2.25 Å
Volume 75.8 Å³ per formula unit, formation energy -1572 kJ/mol